Crystal structure (calculated, machine-learned potential, ±0.7 kcal/mol per atom)

### Ag2MgO4
Space group P-1 (No. 2), 28 atoms in the conventional cell
Cell: a = 3.277 Å, b = 9.554 Å, c = 10.687 Å, α = 88.27 °, β = 83.37 °, γ = 83.55 °
Mg ×2 at 0.3282 0.2748 0.6557
Mg ×2 at 0.1434 0.7741 0.8358
Ag ×2 at 0.6836 0.0664 0.8833
Ag ×2 at 0.2527 0.4357 0.3888
Ag ×2 at 0.6866 0.9239 0.6095
Ag ×2 at 0.5348 0.4254 0.8829
O ×2 at 0.2652 0.6085 0.9499
O ×2 at 0.6071 0.1199 0.5371
O ×2 at 0.6786 0.5221 0.2750
O ×2 at 0.9773 0.0257 0.2577
O ×2 at 0.6013 0.8701 0.9456
O ×2 at 0.8818 0.3703 0.5399
O ×2 at 0.2236 0.7520 0.2100
O ×2 at 0.6794 0.7416 0.7091
Volume 82.5 Å³ per formula unit, formation energy -130 kcal/mol

---

Crystal structures (±0.05 eV/atom)

### Mg14CoBi
Space group P-6m2 (No. 187), 16 atoms in the conventional cell
Cell: a = 6.301 Å, c = 10.106 Å
Mg ×3 at 0.9934 0.4967 0.0000
Mg ×3 at 0.0026 0.5013 0.5000
Mg ×6 at 0.1631 0.8369 0.2327
Mg ×2 at 0.6667 0.3333 0.2531
Co ×1 at 0.0000 0.0000 0.0000
Bi ×1 at 0.0000 0.0000 0.5000
Volume 347.4 Å³ per formula unit, formation energy 0.034 eV/atom

### Mg2FeIrO6
Space group P2_1/c (No. 14), 20 atoms in the conventional cell
Cell: a = 5.063 Å, b = 5.243 Å, c = 8.984 Å, β = 123.93 °
Mg ×4 at 0.2625 0.0582 0.7535
Fe ×2 at 0.5000 0.5000 0.0000
Ir ×2 at 0.0000 0.5000 0.5000
O ×4 at 0.8865 0.5704 0.2543
O ×4 at 0.6137 0.8160 0.9326
O ×4 at 0.2467 0.8119 0.5718
Volume 98.9 Å³ per formula unit, formation energy -1.851 eV/atom

### MgFe8O14F2
Space group P1 (No. 1), 25 atoms in the conventional cell
Cell: a = 5.523 Å, b = 6.811 Å, c = 7.315 Å, α = 78.71 °, β = 70.56 °, γ = 74.69 °
Mg ×1 at 0.6175 0.1881 0.8914
Fe ×1 at 0.3896 0.3202 0.6195
Fe ×1 at 0.9729 0.4967 0.0146
Fe ×1 at 0.5243 0.7615 0.7483
Fe ×1 at 0.4661 0.2555 0.2466
Fe ×1 at 0.9510 0.5029 0.5003
Fe ×1 at 0.0599 0.0104 0.0239
Fe ×1 at 0.5123 0.7494 0.2586
Fe ×1 at 0.0458 0.9717 0.5247
O ×1 at 0.3874 0.0538 0.8112
O ×1 at 0.9388 0.0073 0.7671
O ×1 at 0.0804 0.4694 0.7576
O ×1 at 0.6497 0.6735 0.9997
O ×1 at 0.6220 0.4439 0.6874
O ×1 at 0.1709 0.2175 0.4731
O ×1 at 0.8108 0.2675 0.0561
O ×1 at 0.8517 0.7756 0.5665
O ×1 at 0.3535 0.5116 0.3651
O ×1 at 0.2718 0.3302 0.0668
O ×1 at 0.3903 0.8097 0.5170
O ×1 at 0.8328 0.5763 0.2710
O ×1 at 0.1863 0.9176 0.2481
O ×1 at 0.6553 0.9748 0.1608
F ×1 at 0.7034 0.1655 0.4440
F ×1 at 0.1865 0.7251 0.9527
Volume 248.5 Å³ per formula unit, formation energy -1.588 eV/atom